Polymorphs of CsTmW2O8 (calculated, ±8 kJ/mol)

a) P-3m1, 248.5 Å³ per formula unit, energy above the lowest 50.1 kJ/mol; a = 5.973 Å, c = 8.043 Å
   Cs (0.000, 0.000, 0.500): 12 O at 3.20–3.47 Å
   Tm (0.000, 0.000, 0.000): 6 O at 2.21 Å
   W (0.333, 0.667, 0.762): 4 O at 1.74–1.79 Å
   O (0.169, 0.831, 0.833): 1 W at 1.79 Å, 1 Tm at 2.21 Å, 1 Cs at 3.20 Å
   O (0.333, 0.667, 0.546): 1 W at 1.74 Å, 3 Cs at 3.47 Å
b) C2/c, 160.4 Å³ per formula unit, energy above the lowest 0.0 kJ/mol; a = 10.678 Å, b = 10.451 Å, c = 7.534 Å, β = 130.2 °
   Cs (0.500, 0.695, 0.750): 14 O at 2.90–3.91 Å
   Tm (0.500, 0.272, 0.750): 8 O at 2.27–2.75 Å
   W (0.306, 0.003, 0.773): 6 O at 1.78–2.26 Å
   O (0.315, 0.932, 0.567): 2 W at 1.78–2.26 Å, 2 Cs at 2.90 Å
   O (0.779, 0.157, 0.874): 1 W at 1.83 Å, 2 Tm at 2.34–2.75 Å, 2 Cs at 3.08–3.91 Å
   O (0.521, 0.109, 0.965): 2 W at 1.99–2.07 Å, 1 Tm at 2.27 Å, 1 Cs at 3.08 Å
   O (0.134, 0.918, 0.703): 1 W at 1.79 Å, 1 Tm at 2.27 Å, 2 Cs at 2.97–3.34 Å

Polymorphs of CsTmMo2O8 (±1.9 kcal/mol)

A) P2/c, 185.6 Å³ per formula unit, relative energy 0.0 kcal/mol
   Cs: 10 O at 3.07–3.62 Å
   Tm: 8 O at 2.26–2.41 Å
   Mo: 5 O at 1.71–2.65 Å
   O: 1 Mo at 1.71 Å, 3 Cs at 3.07–3.62 Å
   O: 1 Mo at 1.78 Å, 1 Tm at 2.26 Å, 1 Cs at 3.17 Å
   O: 2 Mo at 1.85–2.65 Å, 2 Tm at 2.40 Å
   O: 1 Mo at 1.78 Å, 1 Tm at 2.26 Å, 1 Cs at 3.37 Å

B) C2/c, 160.0 Å³ per formula unit, relative energy 7.6 kcal/mol
   Cs: 14 O at 2.85–3.94 Å
   Tm: 8 O at 2.25–2.67 Å
   Mo: 6 O at 1.74–2.37 Å
   O: 2 Mo at 1.74–2.37 Å, 2 Cs at 2.85 Å
   O: 1 Mo at 1.82 Å, 2 Tm at 2.38–2.67 Å, 2 Cs at 3.12–3.94 Å
   O: 2 Mo at 1.98–2.08 Å, 1 Tm at 2.25 Å, 1 Cs at 3.11 Å
   O: 1 Mo at 1.78 Å, 1 Tm at 2.30 Å, 2 Cs at 3.01–3.27 Å

C) Pccm, 185.6 Å³ per formula unit, relative energy 0.0 kcal/mol
   Cs: 12 O at 3.06–3.88 Å
   Tm: 8 O at 2.26–2.41 Å
   Mo: 5 O at 1.71–2.64 Å
   O: 2 Mo at 1.85–2.64 Å, 2 Tm at 2.41 Å
   O: 1 Mo at 1.78 Å, 1 Tm at 2.26 Å, 1 Cs at 3.25 Å
   O: 1 Mo at 1.71 Å, 4 Cs at 3.06–3.88 Å

Polymorphs of Cs3TmO3 (±5 kJ/mol)

a) P2_1/c, 180.5 Å³ per formula unit, relative energy 0.0 kJ/mol
   Cs: 5 O at 2.88–3.99 Å
   Cs: 7 O at 2.92–3.88 Å
   Cs: 5 O at 2.82–3.41 Å
   Tm: 4 O at 2.07–2.17 Å
   O: 1 Tm at 2.09 Å, 6 Cs at 2.92–3.41 Å
   O: 2 Tm at 2.16 Å, 5 Cs at 2.91–3.88 Å
   O: 1 Tm at 2.07 Å, 6 Cs at 2.82–3.99 Å

b) C2/m, 181.6 Å³ per formula unit, relative energy 8.1 kJ/mol
   Cs: 5 O at 2.78–3.28 Å
   Cs: 6 O at 2.88–3.73 Å
   Cs: 6 O at 3.06–3.63 Å
   Tm: 4 O at 2.08–2.16 Å
   O: 2 Tm at 2.15 Å, 5 Cs at 2.78–3.73 Å
   O: 1 Tm at 2.08 Å, 6 Cs at 2.88–3.29 Å

Polymorphs of Cs2MgTm2W4O16 (±16 kJ/mol)

a) P1, 329.6 Å³ per formula unit, energy above the lowest 47.9 kJ/mol
   Cs: 14 to 15 O at 2.75–4.04 Å
   Tm: 7 O at 2.21–2.47 Å
   Mg: 4 O at 1.94–2.02 Å
   W: 6 O at 1.78–2.16 Å
   O: 1 to 2 W at 1.78–2.16 Å, 1 to 3 Cs at 2.75–4.04 Å, 0 to 1 Mg at 1.94–2.02 Å, 0 to 2 Tm at 2.21–2.47 Å
b) P1, 350.2 Å³ per formula unit, energy above the lowest 0.0 kJ/mol
   Cs: 13 O at 2.85–3.83 Å
   Tm: 6 O at 2.20–2.33 Å
   Mg: 6 O at 2.02–2.36 Å
   W: 6 O at 1.75–2.36 Å, 0 to 1 W at 2.66 Å
   O: 1 to 2 W at 1.75–2.36 Å, 0 to 3 Cs at 2.85–3.83 Å, 0 to 2 Tm at 2.20–2.33 Å, 0 to 1 Mg at 2.02–2.36 Å
c) P1, 329.5 Å³ per formula unit, energy above the lowest 109.1 kJ/mol
   Cs: 14 O at 2.73–3.90 Å
   Tm: 8 O at 2.20–3.19 Å
   Mg: 5 O at 1.92–2.17 Å
   W: 6 O at 1.80–2.17 Å
   O: 1 to 2 W at 1.80–2.17 Å, 1 to 2 Cs at 2.73–3.90 Å, 0 to 1 Mg at 1.92–2.17 Å, 0 to 2 Tm at 2.20–3.19 Å
d) C2, 334.9 Å³ per formula unit, energy above the lowest 158.4 kJ/mol
   Cs: 14 to 16 O at 2.77–4.06 Å
   Tm: 8 O at 2.21–2.94 Å
   Mg: 6 O at 1.85–2.22 Å
   W: 6 O at 1.80–2.21 Å
   O: 0 to 1 Mg at 1.85–2.22 Å, 1 to 2 W at 1.80–2.21 Å, 1 to 3 Cs at 2.77–4.06 Å, 0 to 2 Tm at 2.21–2.94 Å
e) P1, 337.0 Å³ per formula unit, energy above the lowest 150.8 kJ/mol
   Cs: 14 O at 2.74–3.93 Å
   Tm: 7 O at 2.24–2.54 Å
   Mg: 4 O at 1.86–2.06 Å
   W: 6 O at 1.78–2.20 Å
   O: 0 to 1 Mg at 1.86–2.06 Å, 1 to 2 W at 1.78–2.20 Å, 1 to 3 Cs at 2.74–3.93 Å, 0 to 2 Tm at 2.24–2.54 Å

Crystal structure (±1.2 kcal/mol per atom)

### ErTm3
Space group P6_3/mmc (No. 194), 8 atoms in the conventional cell
Cell: a = 7.028 Å, c = 5.573 Å
Er ×2 at 0.3333 0.6667 0.7500; neighbours 12 Tm at 3.45–3.51 Å
Tm ×6 at 0.1665 0.3330 0.2500; neighbours 8 Tm at 3.45–3.52 Å, 4 Er at 3.45–3.51 Å
Volume 119.2 Å³ per formula unit, formation energy 0 kcal/mol
Same arrangement of atoms: Ac3Ho, Eu3Cr, TlSn3, Re3Ru

Bond lengths by coordination number

| bond | neighbours | average length, median (Å) | average length, middle 80% (Å) | crystals | example |
| --- | --- | --- | --- | --- | --- |
| Tm–F | 6 | 2.15 | 2.13–2.41 | 5 | LiTmF2 |
| Tm–F | 8 | 2.24 | 2.22–2.29 | 7 | KLiTmF5 |

Polymorphs of MgTmFe2O4 (±5 kJ/mol)

1) R-3m, 96.1 Å³ per formula unit, energy above the lowest 135.9 kJ/mol
   Tm: 6 O at 2.18 Å
   Mg: 6 O at 2.17 Å
   Fe: 4 O at 1.90–2.22 Å
   O: 3 Mg at 2.17 Å, 3 Fe at 2.22 Å
   O: 1 Fe at 1.90 Å, 3 Tm at 2.18 Å

2) R3m, 104.4 Å³ per formula unit, energy above the lowest 0.0 kJ/mol
   Tm: 7 O at 2.21–3.11 Å
   Mg: 4 O at 1.93–2.04 Å
   Fe: 4 O at 1.96–2.04 Å
   Fe: 2 O at 1.86 Å
   O: 1 Fe at 1.86 Å, 3 Mg at 2.04 Å
   O: 4 Fe at 1.86–1.96 Å, 1 Tm at 3.11 Å
   O: 1 Fe at 2.04 Å, 3 Tm at 2.21 Å
   O: 1 Mg at 1.93 Å, 3 Tm at 2.27 Å

Crystal structure (±0.05 eV per atom)

Tm2CoGa8
Space group P4/mmm (No. 123), 11 atoms in the conventional cell
Cell: a = 4.165 Å, c = 10.866 Å
Tm ×2 at 0.5000 0.5000 0.6928; neighbours 12 Ga at 2.92–2.95 Å, 1 Co at 3.34 Å, 5 Tm at 4.17–4.19 Å
Ga ×2 at 0.0000 0.5000 0.5000; neighbours 8 Ga at 2.95–2.97 Å, 4 Tm at 2.95 Å
Ga ×2 at 0.0000 0.0000 0.6950; neighbours 8 Ga at 2.91–2.97 Å, 4 Tm at 2.95 Å
Ga ×4 at 0.0000 0.5000 0.8815; neighbours 2 Co at 2.45 Å, 7 Ga at 2.58–2.95 Å, 2 Tm at 2.92 Å
Co ×1 at 0.5000 0.5000 0.0000; neighbours 8 Ga at 2.45 Å, 2 Tm at 3.34 Å
Volume 188.5 Å³ per formula unit, formation energy -6.09 eV per formula unit
Same arrangement of atoms: Y2CoIn8, Pr2PdIn8, Ce2PtIn8, Ho2CoGa8